## HoAsO4 polymorphs (computed, ±7 meV/atom)

1) P2_1/c, 73.0 Å³ per formula unit, relative energy 42 meV/atom
   Ho: 9 O at 2.31–3.04 Å
   As: 4 O at 1.68 Å
   O: 1 As at 1.68 Å, 2 Ho at 2.31–2.41 Å
   O: 1 As at 1.68 Å, 2 Ho at 2.35–2.40 Å
   O: 1 As at 1.68 Å, 3 Ho at 2.36–3.04 Å
   O: 1 As at 1.68 Å, 2 Ho at 2.41–2.47 Å
2) I4_1/amd, 77.5 Å³ per formula unit, relative energy 0 meV/atom
   Ho: 8 O at 2.29–2.41 Å
   As: 4 O at 1.68 Å
   O: 1 As at 1.68 Å, 2 Ho at 2.29–2.41 Å

---

## Crystal structures (±0.05 eV/atom)

### Ho2Ni12As7
Space group P-6 (No. 174), 21 atoms in the conventional cell
Cell: a = 9.331 Å, c = 3.769 Å
Ho ×1 at 0.6667 0.3333 0.5000; neighbours 6 As at 2.94 Å, 12 Ni at 3.11–3.26 Å, 2 Ho at 3.77 Å
Ho ×1 at 0.3333 0.6667 0.0000; neighbours 9 As at 2.93–3.86 Å, 12 Ni at 3.05–3.67 Å, 2 Ho at 3.77 Å
Ni ×3 at 0.0566 0.4372 0.5000; neighbours 4 As at 2.31–2.39 Å, 5 Ni at 2.56–2.98 Å, 3 Ho at 3.05–3.26 Å
Ni ×3 at 0.2792 0.1526 0.5000; neighbours 4 As at 2.26–2.37 Å, 7 Ni at 2.56–2.78 Å, 1 Ho at 3.13 Å
Ni ×3 at 0.4273 0.3787 0.0000; neighbours 4 As at 2.34–2.40 Å, 5 Ni at 2.64–2.71 Å, 3 Ho at 3.11–3.22 Å
Ni ×3 at 0.0961 0.2125 0.0000; neighbours 5 As at 2.43–2.60 Å, 9 Ni at 2.68–2.98 Å, 1 Ho at 3.67 Å
As ×3 at 0.2874 0.4060 0.5000; neighbours 7 Ni at 2.31–2.60 Å, 2 Ho at 2.93 Å
As ×3 at 0.4085 0.1124 0.0000; neighbours 7 Ni at 2.34–2.43 Å, 3 Ho at 2.94–3.86 Å
As ×1 at 0.0000 0.0000 0.5000; neighbours 9 Ni at 2.26–2.55 Å
Volume 284.2 Å³ per formula unit, formation energy −0.637 eV/atom

### Ho5Zr3Ni16As12
Space group P-62m (No. 189), 36 atoms in the conventional cell
Cell: a = 12.697 Å, c = 3.868 Å
Ho ×3 at 0.0000 0.1841 0.5000; neighbours 8 As at 2.91–3.84 Å, 10 Ni at 3.03–3.31 Å, 4 Ho at 3.87–4.05 Å
Ho ×2 at 0.6667 0.3333 0.0000; neighbours 6 As at 2.94 Å, 9 Ni at 3.19–3.20 Å, 3 Zr at 3.75 Å, 2 Ho at 3.87 Å
Zr ×3 at 0.0000 0.5638 0.0000; neighbours 6 As at 2.64–3.28 Å, 8 Ni at 2.79–2.96 Å, 2 Ho at 3.75 Å, 2 Zr at 3.87 Å
Ni ×3 at 0.0000 0.7226 0.5000; neighbours 4 As at 2.31–2.41 Å, 4 Ni at 2.79 Å, 2 Zr at 2.79 Å, 2 Ho at 3.10 Å
Ni ×6 at 0.8076 0.1831 0.0000; neighbours 4 As at 2.33–2.42 Å, 4 Ni at 2.77–2.79 Å, 1 Zr at 2.79 Å, 3 Ho at 3.11–3.20 Å
Ni ×6 at 0.8787 0.3617 0.5000; neighbours 4 As at 2.39–2.50 Å, 3 Ni at 2.67–2.77 Å, 2 Zr at 2.96 Å, 3 Ho at 3.19–3.31 Å
Ni ×1 at 0.0000 0.0000 0.0000; neighbours 3 As at 2.25 Å, 6 Ho at 3.03 Å
As ×3 at 0.0000 0.8225 0.0000; neighbours 5 Ni at 2.25–2.42 Å, 4 Ho at 3.00 Å, 1 Zr at 3.28 Å
As ×6 at 0.6920 0.1726 0.5000; neighbours 5 Ni at 2.39–2.41 Å, 2 Zr at 2.76 Å, 3 Ho at 2.94–3.84 Å
As ×3 at 0.0000 0.3558 0.0000; neighbours 6 Ni at 2.33–2.50 Å, 1 Zr at 2.64 Å, 2 Ho at 2.91 Å
Volume 540.0 Å³ per formula unit, formation energy −0.957 eV/atom

### HoPdAs
Space group Pnma (No. 62), 12 atoms in the conventional cell
Cell: a = 6.938 Å, b = 4.080 Å, c = 7.845 Å
Ho ×4 at 0.0310 0.7500 0.1916; neighbours 6 As at 2.87–3.89 Å, 6 Pd at 3.02–3.34 Å, 6 Ho at 3.59–4.08 Å
As ×4 at 0.7491 0.7500 0.6197; neighbours 4 Pd at 2.59–2.79 Å, 6 Ho at 2.87–3.89 Å
Pd ×4 at 0.3540 0.2500 0.0632; neighbours 4 As at 2.59–2.79 Å, 6 Ho at 3.02–3.34 Å, 2 Pd at 3.04 Å
Volume 55.5 Å³ per formula unit, formation energy −1.341 eV/atom

### Ho2Rh12As7
Space group P-3 (No. 147), 21 atoms in the conventional cell
Cell: a = 9.834 Å, c = 3.853 Å
Ho ×2 at 0.3333 0.6667 0.2480; neighbours 6 As at 3.05 Å, 12 Rh at 3.10–3.50 Å, 2 Ho at 3.85 Å
As ×1 at 0.0000 0.0000 0.5000; neighbours 6 Rh at 2.44 Å
As ×6 at 0.4068 0.1190 0.2506; neighbours 7 Rh at 2.39–2.57 Å, 2 Ho at 3.05 Å
Rh ×6 at 0.4470 0.3813 0.2500; neighbours 4 As at 2.39–2.57 Å, 5 Rh at 2.80–2.88 Å, 3 Ho at 3.10–3.50 Å
Rh ×6 at 0.1483 0.8863 0.2453; neighbours 4 As at 2.43–2.51 Å, 7 Rh at 2.83–2.98 Å, 1 Ho at 3.45 Å
Volume 322.7 Å³ per formula unit, formation energy −0.763 eV/atom